Relaxed crystal structures (calculated, ±5 kJ/mol per atom)

Sr3Cu2LaBi4O12
Space group P1 (No. 1), 22 atoms in the conventional cell
Cell: a = 5.312 Å, b = 5.368 Å, c = 12.270 Å, α = 88.26 °, β = 80.32 °, γ = 89.86 °
Sr ×1 at 0.5802 0.0123 0.3537; neighbours 9 O at 2.60–2.93 Å
Sr ×1 at 0.0777 0.5066 0.3599; neighbours 9 O at 2.59–2.98 Å
Sr ×1 at 0.9676 0.4890 0.6479; neighbours 9 O at 2.57–2.80 Å
La ×1 at 0.4706 0.9893 0.6397; neighbours 9 O at 2.46–2.86 Å
Cu ×1 at 0.0241 0.9996 0.5003; neighbours 4 O at 1.89 Å
Cu ×1 at 0.5240 0.4994 0.5005; neighbours 4 O at 1.89 Å
Bi ×1 at 0.7029 0.5449 0.1242; neighbours 3 O at 2.03–2.16 Å
Bi ×1 at 0.3438 0.5078 0.8760; neighbours 3 O at 2.07–2.25 Å
Bi ×1 at 0.8391 0.0137 0.8760; neighbours 3 O at 2.07–2.27 Å
Bi ×1 at 0.2004 0.0059 0.1228; neighbours 3 O at 2.03–2.15 Å
O ×1 at 0.1011 0.0424 0.2887; neighbours 1 Bi at 2.03 Å, 4 Sr at 2.66–2.98 Å
O ×1 at 0.2767 0.7533 0.5036; neighbours 2 Cu at 1.89 Å, 1 La at 2.48 Å, 3 Sr at 2.59 Å
O ×1 at 0.7684 0.7539 0.5034; neighbours 2 Cu at 1.89 Å, 1 La at 2.47 Å, 3 Sr at 2.59 Å
O ×1 at 0.0959 0.6207 0.1381; neighbours 2 Bi at 2.14–2.16 Å, 1 Sr at 2.76 Å
O ×1 at 0.6041 0.4894 0.2902; neighbours 1 Bi at 2.03 Å, 4 Sr at 2.65–2.93 Å
O ×1 at 0.4505 0.4745 0.7072; neighbours 1 Bi at 2.07 Å, 2 Sr at 2.72–2.78 Å, 2 La at 2.75–2.86 Å
O ×1 at 0.2758 0.2453 0.5053; neighbours 2 Cu at 1.89 Å, 1 La at 2.47 Å, 3 Sr at 2.57–2.60 Å
O ×1 at 0.7681 0.2453 0.5062; neighbours 2 Cu at 1.89 Å, 1 La at 2.46 Å, 3 Sr at 2.57–2.62 Å
O ×1 at 0.9459 0.4177 0.8631; neighbours 2 Bi at 2.20–2.24 Å, 1 Sr at 2.64 Å
O ×1 at 0.5917 0.9285 0.1372; neighbours 2 Bi at 2.14 Å, 1 Sr at 2.70 Å
O ×1 at 0.4337 0.9168 0.8550; neighbours 2 Bi at 2.25–2.27 Å, 1 La at 2.63 Å
O ×1 at 0.9499 0.9813 0.7071; neighbours 1 Bi at 2.07 Å, 2 La at 2.75–2.81 Å, 2 Sr at 2.76–2.80 Å
Volume 344.7 Å³ per formula unit, formation energy −4101 kJ/mol

Li4Cu3BiP4O16
Space group Pm (No. 6), 28 atoms in the conventional cell
Cell: a = 4.746 Å, b = 5.892 Å, c = 10.874 Å, β = 91.44 °
Li ×2 at 0.9446 0.7698 0.0140; neighbours 6 O at 1.99–2.38 Å
Li ×2 at 0.5653 0.2296 0.4771; neighbours 6 O at 1.95–2.47 Å
Cu ×1 at 0.0169 0.0000 0.2765; neighbours 6 O at 2.02–2.42 Å
Cu ×1 at 0.4782 0.0000 0.8114; neighbours 5 O at 2.06–2.33 Å
Cu ×1 at 0.4431 0.5000 0.2153; neighbours 6 O at 1.96–2.43 Å
Bi ×1 at 0.9883 0.5000 0.7175; neighbours 6 O at 2.24–2.49 Å
P ×1 at 0.9421 0.5000 0.3826; neighbours 4 O at 1.53–1.55 Å
P ×1 at 0.5510 0.5000 0.9263; neighbours 4 O at 1.53 Å
P ×1 at 0.3900 0.0000 0.1004; neighbours 4 O at 1.50–1.57 Å
P ×1 at 0.1343 0.0000 0.5817; neighbours 4 O at 1.51–1.57 Å
O ×1 at 0.8281 0.5000 0.5151; neighbours 1 P at 1.55 Å, 2 Li at 2.06 Å, 1 Bi at 2.31 Å
O ×2 at 0.8090 0.7149 0.3233; neighbours 1 P at 1.55 Å, 2 Cu at 2.02–2.43 Å, 1 Li at 2.08 Å
O ×1 at 0.8168 0.0000 0.5738; neighbours 1 P at 1.51 Å, 2 Li at 2.07 Å
O ×1 at 0.7060 0.0000 0.0963; neighbours 1 P at 1.50 Å, 2 Li at 1.99 Å, 1 Cu at 2.42 Å
O ×2 at 0.6872 0.7075 0.8648; neighbours 1 P at 1.54 Å, 1 Li at 2.04 Å, 1 Cu at 2.06 Å, 1 Bi at 2.49 Å
O ×1 at 0.6521 0.5000 0.0622; neighbours 1 P at 1.54 Å, 1 Cu at 1.96 Å, 2 Li at 2.18 Å
O ×1 at 0.2358 0.0000 0.9760; neighbours 1 P at 1.52 Å, 2 Li at 1.99 Å, 1 Cu at 2.15 Å
O ×2 at 0.2647 0.2014 0.1754; neighbours 1 P at 1.57 Å, 2 Cu at 2.00–2.02 Å, 1 Li at 2.30 Å
O ×1 at 0.2297 0.5000 0.9111; neighbours 1 P at 1.53 Å, 1 Bi at 2.37 Å, 2 Li at 2.38 Å
O ×1 at 0.2640 0.5000 0.3787; neighbours 1 P at 1.53 Å, 1 Cu at 1.99 Å, 2 Li at 2.38 Å
O ×2 at 0.2548 0.2100 0.6552; neighbours 1 P at 1.57 Å, 1 Bi at 2.24 Å, 1 Cu at 2.33 Å, 1 Li at 2.47 Å
O ×1 at 0.2722 0.0000 0.4561; neighbours 1 P at 1.53 Å, 2 Li at 1.95 Å, 1 Cu at 2.27 Å
Volume 304.0 Å³ per formula unit, formation energy −5721 kJ/mol

Mg6CuBi
Space group Amm2 (No. 38), 16 atoms in the conventional cell
Cell: a = 4.960 Å, b = 6.207 Å, c = 11.371 Å
Mg ×4 at 0.5000 0.7567 0.0754; neighbours 1 Cu at 2.64 Å, 8 Mg at 3.02–3.25 Å, 2 Bi at 3.10 Å
Mg ×2 at 0.5000 0.0000 0.3288; neighbours 10 Mg at 3.09–3.25 Å, 2 Cu at 3.17 Å
Mg ×4 at 0.0000 0.2618 0.4046; neighbours 2 Cu at 2.90 Å, 8 Mg at 2.96–3.32 Å, 2 Bi at 3.14–3.33 Å
Mg ×2 at 0.0000 0.0000 0.1656; neighbours 10 Mg at 3.08–3.32 Å, 2 Bi at 3.10 Å
Cu ×2 at 0.5000 0.5000 0.3846; neighbours 8 Mg at 2.64–3.17 Å
Bi ×2 at 0.0000 0.5000 0.1605; neighbours 10 Mg at 3.10–3.33 Å
Volume 175.0 Å³ per formula unit, formation energy −10 kJ/mol

MgCuBiO5
Space group Pbca (No. 61), 64 atoms in the conventional cell
Cell: a = 5.105 Å, b = 15.638 Å, c = 9.913 Å
Mg ×8 at 0.9104 0.9035 0.3609; neighbours 6 O at 1.99–2.24 Å
Cu ×8 at 0.4673 0.0088 0.3666; neighbours 5 O at 1.80–2.41 Å
Bi ×8 at 0.3270 0.7678 0.8573; neighbours 6 O at 2.01–2.38 Å
O ×8 at 0.4786 0.1577 0.3060; neighbours 2 Bi at 2.01–2.23 Å, 1 Cu at 2.41 Å
O ×8 at 0.7340 0.5114 0.9839; neighbours 2 Cu at 1.80 Å, 1 Mg at 2.02 Å
O ×8 at 0.5915 0.6800 0.7976; neighbours 2 Bi at 2.01–2.38 Å, 2 Mg at 2.18–2.24 Å
O ×8 at 0.1812 0.9749 0.2700; neighbours 2 Cu at 1.82 Å, 2 Mg at 1.99–2.07 Å
O ×8 at 0.9439 0.3101 0.0166; neighbours 1 Mg at 2.04 Å, 2 Bi at 2.07–2.23 Å
Volume 98.9 Å³ per formula unit, formation energy −916 kJ/mol

MgCu2Bi4O8
Space group P1 (No. 1), 15 atoms in the conventional cell
Cell: a = 6.063 Å, b = 6.498 Å, c = 7.375 Å, α = 88.68 °, β = 72.92 °, γ = 65.47 °
Mg ×1 at 0.1887 0.4050 0.5500; neighbours 5 O at 2.00–2.14 Å
Cu ×1 at 0.5489 0.3761 0.1143; neighbours 3 O at 1.82–2.40 Å
Cu ×1 at 0.2701 0.6424 0.8803; neighbours 2 O at 1.85 Å
Bi ×1 at 0.7847 0.1928 0.6085; neighbours 4 O at 2.06–2.81 Å
Bi ×1 at 0.7320 0.7654 0.8852; neighbours 5 O at 2.11–2.74 Å
Bi ×1 at 0.1395 0.2073 0.0601; neighbours 4 O at 2.05–2.81 Å
Bi ×1 at 0.4377 0.7674 0.4415; neighbours 4 O at 2.03–2.48 Å
O ×1 at 0.6023 0.6344 0.1380; neighbours 1 Cu at 1.86 Å, 2 Bi at 2.11–2.19 Å
O ×1 at 0.3363 0.8979 0.8703; neighbours 1 Cu at 1.86 Å, 2 Bi at 2.14–2.22 Å
O ×1 at 0.5014 0.1263 0.0688; neighbours 1 Cu at 1.82 Å, 2 Bi at 2.05–2.37 Å
O ×1 at 0.1101 0.7281 0.5004; neighbours 1 Mg at 2.00 Å, 2 Bi at 2.03–2.81 Å
O ×1 at 0.1553 0.1406 0.4353; neighbours 1 Mg at 2.04 Å, 3 Bi at 2.12–2.81 Å
O ×1 at 0.1956 0.4038 0.8318; neighbours 1 Cu at 1.85 Å, 1 Mg at 2.09 Å, 2 Bi at 2.12–2.74 Å
O ×1 at 0.7883 0.5031 0.6801; neighbours 2 Bi at 2.11–2.15 Å, 1 Mg at 2.14 Å
O ×1 at 0.5663 0.3520 0.4354; neighbours 2 Bi at 2.06–2.48 Å, 1 Mg at 2.07 Å, 1 Cu at 2.40 Å
Volume 251.0 Å³ per formula unit, formation energy −1724 kJ/mol

MgCu2Bi2O8
Space group P2_1/c (No. 14), 52 atoms in the conventional cell
Cell: a = 6.276 Å, b = 8.368 Å, c = 13.677 Å, β = 93.97 °
Mg ×4 at 0.6049 0.8501 0.0512; neighbours 6 O at 1.95–2.12 Å
Cu ×4 at 0.2403 0.7936 0.8976; neighbours 4 O at 1.81–1.85 Å
Cu ×4 at 0.8615 0.9280 0.6178; neighbours 4 O at 1.81–1.85 Å
Bi ×4 at 0.5944 0.5584 0.8326; neighbours 5 O at 1.97–2.45 Å
Bi ×4 at 0.1433 0.9096 0.1362; neighbours 5 O at 2.06–2.88 Å
O ×4 at 0.5287 0.7529 0.4168; neighbours 1 Cu at 1.85 Å, 1 Bi at 2.01 Å, 1 Mg at 2.06 Å
O ×4 at 0.1455 0.9601 0.5974; neighbours 1 Cu at 1.84 Å, 1 Bi at 2.01 Å
O ×4 at 0.7026 0.4340 0.4992; neighbours 1 Cu at 1.85 Å, 2 Mg at 2.05–2.12 Å, 1 Bi at 2.16 Å
O ×4 at 0.5807 0.8709 0.6201; neighbours 1 Cu at 1.83 Å, 1 Bi at 2.05 Å, 1 Mg at 2.09 Å
O ×4 at 0.0242 0.1381 0.1432; neighbours 1 Cu at 1.81 Å, 1 Bi at 2.06 Å
O ×4 at 0.7903 0.1145 0.6796; neighbours 2 Cu at 1.84 Å, 2 Bi at 2.45–2.53 Å
O ×4 at 0.4103 0.4621 0.3109; neighbours 2 Bi at 1.97–2.88 Å, 1 Mg at 2.11 Å
O ×4 at 0.8979 0.7298 0.5679; neighbours 1 Cu at 1.81 Å, 1 Mg at 1.95 Å, 1 Bi at 2.10 Å
Volume 179.1 Å³ per formula unit, formation energy −1263 kJ/mol